# SbClO polymorphs (calculated, from a machine-learned potential, ±7 meV/atom)

1) P2_1/c, 64.8 Å³ per formula unit, energy above the lowest 0 meV/atom; a = 7.871 Å, b = 10.735 Å, c = 9.476 Å, β = 103.8 °
   Sb: 2 to 4 O at 1.96–2.25 Å, 0 to 2 Cl at 2.39–2.89 Å
   Cl: 1 Sb at 2.39–2.89 Å
   O: 2 to 3 Sb at 1.96–2.25 Å
2) P4/nmm, 51.9 Å³ per formula unit, energy above the lowest 43 meV/atom; a = 3.751 Å, c = 7.377 Å
   Sb: 4 O at 2.23 Å
   O: 4 Sb at 2.23 Å